# Crystal structures (calculated, ±5 kJ/mol per atom)

NiLa2IrO6
Space group P2_1/c (No. 14), 20 atoms in the conventional cell
Cell: a = 5.526 Å, b = 5.671 Å, c = 9.580 Å, β = 125.11 °
La ×4; neighbours 10 O at 2.39–3.29 Å
Ni ×2; neighbours 6 O at 2.04–2.07 Å
Ir ×2; neighbours 6 O at 2.00–2.03 Å
O ×4; neighbours 1 Ir at 2.00 Å, 1 Ni at 2.04 Å, 4 La at 2.39–3.29 Å
O ×4; neighbours 1 Ir at 2.02 Å, 1 Ni at 2.07 Å, 3 La at 2.42–2.74 Å
O ×4; neighbours 1 Ir at 2.03 Å, 1 Ni at 2.06 Å, 3 La at 2.41–2.74 Å
Volume 122.8 Å³ per formula unit, formation energy -2344 kJ/mol

---

La3IrO7
Space group P2_1/c (No. 14), 88 atoms in the conventional cell
Cell: a = 8.781 Å, b = 5.733 Å, c = 25.050 Å, β = 104.73 °
La ×4; neighbours 11 O at 2.43–3.36 Å
La ×4; neighbours 9 O at 2.29–3.11 Å
La ×4; neighbours 9 O at 2.33–3.09 Å
La ×4; neighbours 9 O at 2.45–3.19 Å
La ×4; neighbours 9 O at 2.36–3.05 Å
La ×4; neighbours 9 O at 2.35–3.21 Å
Ir ×4; neighbours 6 O at 1.89–2.04 Å
Ir ×4; neighbours 6 O at 1.92–2.05 Å
O ×4; neighbours 1 Ir at 1.93 Å, 4 La at 2.47–3.27 Å
O ×4; neighbours 1 Ir at 2.00 Å, 5 La at 2.48–3.32 Å
O ×4; neighbours 1 Ir at 2.00 Å, 3 La at 2.44–2.54 Å
O ×4; neighbours 1 Ir at 2.04 Å, 4 La at 2.43–2.88 Å
O ×4; neighbours 1 Ir at 2.02 Å, 4 La at 2.53–2.78 Å
O ×4; neighbours 1 Ir at 1.89 Å, 5 La at 2.46–3.09 Å
O ×4; neighbours 1 Ir at 1.94 Å, 4 La at 2.45–3.19 Å
O ×4; neighbours 1 Ir at 1.97 Å, 3 La at 2.48–2.74 Å
O ×4; neighbours 1 Ir at 1.97 Å, 3 La at 2.37–2.61 Å
O ×4; neighbours 1 Ir at 2.05 Å, 4 La at 2.48–2.70 Å
O ×4; neighbours 1 Ir at 2.00 Å, 4 La at 2.46–3.36 Å
O ×4; neighbours 1 Ir at 1.92 Å, 5 La at 2.46–3.21 Å
O ×4; neighbours 4 La at 2.33–2.38 Å
O ×4; neighbours 4 La at 2.29–2.37 Å
Volume 152.4 Å³ per formula unit, formation energy -3020 kJ/mol

---

RbLa9Ir4O24
Space group C2/m (No. 12), 76 atoms in the conventional cell
Cell: a = 10.852 Å, b = 17.903 Å, c = 7.649 Å, β = 134.68 °
Rb ×2; neighbours 14 O at 2.70–3.36 Å
La ×8; neighbours 9 O at 2.42–2.83 Å
La ×8; neighbours 9 O at 2.41–2.83 Å
La ×2; neighbours 6 O at 2.28–2.49 Å
Ir ×2; neighbours 6 O at 1.90–2.02 Å
Ir ×4; neighbours 6 O at 1.92–2.02 Å
Ir ×2; neighbours 6 O at 1.90–2.03 Å
O ×8; neighbours 1 Ir at 2.02 Å, 3 La at 2.42–2.68 Å, 1 Rb at 3.31 Å
O ×8; neighbours 1 Ir at 2.03 Å, 3 La at 2.42–2.69 Å, 1 Rb at 3.36 Å
O ×8; neighbours 1 Ir at 1.97 Å, 3 La at 2.41–2.58 Å
O ×8; neighbours 1 Ir at 1.92 Å, 3 La at 2.45–2.59 Å
O ×4; neighbours 1 Ir at 1.90 Å, 3 La at 2.49–2.63 Å, 1 Rb at 3.21 Å
O ×4; neighbours 1 Ir at 1.90 Å, 3 La at 2.48–2.62 Å, 1 Rb at 3.21 Å
O ×4; neighbours 1 Ir at 2.02 Å, 5 La at 2.28–2.82 Å
O ×4; neighbours 1 Ir at 1.95 Å, 1 Rb at 2.70 Å, 4 La at 2.83 Å
Volume 528.4 Å³ per formula unit, formation energy -9644 kJ/mol

---

LaIrP
Space group I4_1md (No. 109), 12 atoms in the conventional cell
Cell: a = 4.154 Å, c = 14.121 Å
La ×4; neighbours 6 Ir at 3.09–3.19 Å, 6 P at 3.15–3.17 Å, 8 La at 4.10–4.15 Å
P ×4; neighbours 3 Ir at 2.38 Å, 6 La at 3.15–3.17 Å
Ir ×4; neighbours 3 P at 2.38 Å, 6 La at 3.09–3.19 Å
Volume 60.9 Å³ per formula unit, formation energy -343 kJ/mol

---

LaPrIr2
Space group Fm-3m (No. 225), 16 atoms in the conventional cell
Cell: a = 7.078 Å
La ×4; neighbours 8 Ir at 3.06 Å, 6 Pr at 3.54 Å, 12 La at 5.00 Å
Pr ×4; neighbours 8 Ir at 3.06 Å, 6 La at 3.54 Å, 12 Pr at 5.00 Å
Ir ×8; neighbours 4 Pr at 3.06 Å, 4 La at 3.06 Å
Volume 88.6 Å³ per formula unit, formation energy -187 kJ/mol

---

LaIrSb
Space group Pnma (No. 62), 12 atoms in the conventional cell
Cell: a = 7.476 Å, b = 4.617 Å, c = 7.898 Å
La ×4; neighbours 6 Ir at 3.08–3.52 Å, 6 Sb at 3.23–3.37 Å, 6 La at 3.83–4.62 Å
Sb ×4; neighbours 4 Ir at 2.70–2.82 Å, 6 La at 3.23–3.37 Å
Ir ×4; neighbours 4 Sb at 2.70–2.82 Å, 6 La at 3.08–3.52 Å
Volume 68.2 Å³ per formula unit, formation energy -277 kJ/mol